Relaxed crystal structures (calculated, ±0.05 eV/atom)

EuHSO5
Space group P2_1/c (No. 14), 32 atoms in the conventional cell
Cell: a = 4.411 Å, b = 12.249 Å, c = 6.921 Å, β = 111.25 °
Eu ×4; neighbours 9 O at 2.33–2.72 Å
H ×4; neighbours 1 O at 0.97 Å
S ×4; neighbours 4 O at 1.45–1.50 Å
O ×4; neighbours 1 S at 1.50 Å, 2 Eu at 2.49 Å
O ×4; neighbours 1 S at 1.47 Å, 2 Eu at 2.55–2.72 Å
O ×4; neighbours 1 S at 1.46 Å, 1 Eu at 2.33 Å
O ×4; neighbours 1 H at 0.97 Å, 3 Eu at 2.38–2.49 Å
O ×4; neighbours 1 S at 1.45 Å, 1 Eu at 2.44 Å
Volume 87.1 Å³ per formula unit, formation energy -2.251 eV/atom

---

LiTi2O4
Space group P2_1/m (No. 11), 14 atoms in the conventional cell
Cell: a = 5.103 Å, b = 5.938 Å, c = 5.149 Å, β = 90.79 °
Li ×2; neighbours 4 O at 1.87–2.17 Å
Ti ×2; neighbours 6 O at 1.99–2.03 Å, 2 Ti at 2.81 Å
Ti ×2; neighbours 6 O at 1.93–2.08 Å, 2 Ti at 2.81 Å
O ×4; neighbours 3 Ti at 1.93–2.06 Å, 1 Li at 2.02 Å
O ×2; neighbours 3 Ti at 1.95–2.01 Å, 1 Li at 2.17 Å
O ×2; neighbours 1 Li at 1.87 Å, 3 Ti at 1.99–2.08 Å
Volume 78.0 Å³ per formula unit, formation energy -2.972 eV/atom


Relaxed crystal structure (±5 kJ/mol per atom)

MgDyRh2
Space group Fm-3m (No. 225), 16 atoms in the conventional cell
Cell: a = 6.489 Å
Dy ×4 at 0.5000 0.5000 0.5000; neighbours 8 Rh at 2.81 Å, 6 Mg at 3.24 Å, 12 Dy at 4.59 Å
Mg ×4 at 0.0000 0.0000 0.0000; neighbours 8 Rh at 2.81 Å, 6 Dy at 3.24 Å
Rh ×8 at 0.2500 0.2500 0.2500; neighbours 4 Mg at 2.81 Å, 4 Dy at 2.81 Å, 6 Rh at 3.24 Å
Volume 68.3 Å³ per formula unit, formation energy -265 kJ/mol